Relaxed crystal structure (computed, ±0.03 eV per atom)

NaCrW2O8
Space group P2/c (No. 13), 24 atoms in the conventional cell
Cell: a = 9.767 Å, b = 5.695 Å, c = 4.929 Å, β = 90.19 °
Na ×2 at 0.5000 0.3040 0.7500
Cr ×2 at 0.0000 0.3487 0.7500
W ×4 at 0.7653 0.8177 0.7384
O ×4 at 0.8768 0.8775 0.4196
O ×4 at 0.6692 0.9106 0.0447
O ×4 at 0.8926 0.6191 0.9102
O ×4 at 0.6477 0.3814 0.1159
Volume 137.1 Å³ per formula unit, formation energy -27.56 eV per formula unit